Crystal structures (calculated, machine-learned potential, ±0.05 eV per atom)

### Y2PdCd
Space group P4/mmm (No. 123), 4 atoms in the conventional cell
Cell: a = 5.037 Å, c = 3.634 Å
Y ×2 at 0.5000 0.0000 0.5000; neighbours 4 Pd at 3.11 Å, 4 Cd at 3.11 Å, 6 Y at 3.56–3.63 Å
Cd ×1 at 0.0000 0.0000 0.0000; neighbours 8 Y at 3.11 Å
Pd ×1 at 0.5000 0.5000 0.0000; neighbours 8 Y at 3.11 Å
Volume 92.2 Å³ per formula unit, formation energy -2.33 eV per formula unit
Same arrangement of atoms: LiY2Co, Ca2AgTl, Ca2ZnTl

### Y4PdCd
Space group F-43m (No. 216), 96 atoms in the conventional cell
Cell: a = 13.639 Å
Y ×16 at 0.6456 0.8544 0.3544; neighbours 3 Pd at 2.86 Å, 3 Cd at 3.33 Å, 9 Y at 3.51–4.03 Å
Y ×24 at 0.8108 0.0000 0.5000; neighbours 2 Pd at 2.86 Å, 2 Cd at 3.50 Å, 10 Y at 3.60–3.65 Å
Y ×24 at 0.9348 0.7500 0.7500; neighbours 2 Cd at 3.27 Å, 2 Pd at 3.51 Å, 10 Y at 3.51–3.62 Å
Cd ×16 at 0.9190 0.5810 0.5810; neighbours 3 Cd at 3.13 Å, 9 Y at 3.27–3.50 Å
Pd ×16 at 0.8550 0.6450 0.1450; neighbours 9 Y at 2.86–3.51 Å
Volume 158.6 Å³ per formula unit, formation energy -2.83 eV per formula unit
Same arrangement of atoms: Er4IrCd, Gd4IrIn, MgCe4Rh, Er4PdCd

### YbPd2Cd
Space group Fm-3m (No. 225), 16 atoms in the conventional cell
Cell: a = 6.625 Å
Yb ×4 at 0.5000 0.5000 0.0000; neighbours 8 Pd at 2.87 Å, 6 Cd at 3.31 Å
Cd ×4 at 0.5000 0.0000 0.0000; neighbours 8 Pd at 2.87 Å, 6 Yb at 3.31 Å
Pd ×8 at 0.7500 0.2500 0.7500; neighbours 4 Cd at 2.87 Å, 4 Yb at 2.87 Å, 6 Pd at 3.31 Å
Volume 72.7 Å³ per formula unit, formation energy -2.66 eV per formula unit
Same arrangement of atoms: FeRu2Sn, ZrRh2Cu, VMnRu2, TiVRu2

### Yb2Pd2Cd
Space group P4/mbm (No. 127), 10 atoms in the conventional cell
Cell: a = 7.493 Å, c = 3.826 Å
Yb ×4 at 0.3319 0.8319 0.5000; neighbours 6 Pd at 2.85–2.97 Å, 4 Cd at 3.38 Å, 7 Yb at 3.56–3.94 Å
Cd ×2 at 0.0000 0.0000 0.0000; neighbours 4 Pd at 2.93 Å, 8 Yb at 3.38 Å
Pd ×4 at 0.3677 0.1323 0.0000; neighbours 1 Pd at 2.80 Å, 6 Yb at 2.85–2.97 Å, 2 Cd at 2.93 Å
Volume 107.4 Å³ per formula unit, formation energy -3.36 eV per formula unit
Same arrangement of atoms: Sm2Au2In, MgGd2Ni2, Y2Au2In, Tb2Au2Sn

### Pm3Cd
Space group P6_3/mmc (No. 194), 8 atoms in the conventional cell
Cell: a = 6.932 Å, c = 5.518 Å
Pm ×6 at 0.1730 0.3459 0.2500; neighbours 12 Pm at 3.33–4.80 Å, 4 Cd at 3.36–3.47 Å
Cd ×2 at 0.3333 0.6667 0.7500; neighbours 12 Pm at 3.36–3.47 Å
Volume 114.8 Å³ per formula unit, formation energy -0.56 eV per formula unit
Same arrangement of atoms: Lu3Sn, Er3In

### PmCd3
Space group Fm-3m (No. 225), 16 atoms in the conventional cell
Cell: a = 7.145 Å
Pm ×4 at 0.0000 0.0000 0.0000; neighbours 14 Cd at 3.09–3.57 Å
Cd ×8 at 0.7500 0.2500 0.7500; neighbours 4 Pm at 3.09 Å, 10 Cd at 3.09–3.57 Å
Cd ×4 at 0.5000 0.5000 0.5000; neighbours 8 Cd at 3.09 Å, 6 Pm at 3.57 Å
Volume 91.2 Å³ per formula unit, formation energy -1.33 eV per formula unit
Same arrangement of atoms: Fe3Cu, RbEu3, Na3Ag, NaRu3